Crystal structures (computed, ±0.03 eV/atom)

Ni3OF5
Space group Cm (No. 8), 36 atoms in the conventional cell
Cell: a = 8.884 Å, b = 6.601 Å, c = 7.145 Å, β = 111.41 °
Ni ×2 at 0.3289 0.0000 0.8401
Ni ×2 at 0.3398 0.0000 0.3232
Ni ×2 at 0.6625 0.0000 0.6600
Ni ×2 at 0.6638 0.0000 0.1737
Ni ×2 at 0.0004 0.0000 0.5002
Ni ×2 at 0.0063 0.0000 0.9995
O ×2 at 0.2326 0.0000 0.0347
O ×2 at 0.5668 0.0000 0.3699
F ×4 at 0.6649 0.3028 0.6677
F ×4 at 0.3343 0.3032 0.3331
F ×2 at 0.1038 0.0000 0.2997
F ×2 at 0.4295 0.0000 0.6319
F ×2 at 0.7683 0.0000 0.9655
F ×2 at 0.8974 0.0000 0.7015
F ×4 at 0.5007 0.1966 0.9992
Volume 97.5 Å³ per formula unit, formation energy -1.941 eV/atom

Ni6OF11
Space group Amm2 (No. 38), 36 atoms in the conventional cell
Cell: a = 9.178 Å, b = 6.573 Å, c = 6.503 Å
Ni ×2 at 0.0000 0.0000 0.9978
Ni ×4 at 0.3383 0.0000 0.9946
Ni ×2 at 0.5000 0.0000 0.5160
Ni ×4 at 0.8333 0.0000 0.4970
O ×2 at 0.5000 0.0000 0.8082
F ×4 at 0.8328 0.0000 0.8015
F ×8 at 0.6668 0.8035 0.5021
F ×4 at 0.0000 0.8036 0.4965
F ×4 at 0.8312 0.0000 0.1923
F ×2 at 0.5000 0.0000 0.2062
Volume 196.2 Å³ per formula unit, formation energy -2.111 eV/atom

Ni3OF5
Space group Pmn2_1 (No. 31), 18 atoms in the conventional cell
Cell: a = 3.041 Å, b = 4.612 Å, c = 13.846 Å
Ni ×2 at 0.0000 0.2665 0.0038
Ni ×2 at 0.0000 0.2342 0.3337
Ni ×2 at 0.0000 0.2737 0.6615
O ×2 at 0.5000 0.4509 0.6009
F ×2 at 0.5000 0.4353 0.2687
F ×2 at 0.5000 0.4546 0.9338
F ×2 at 0.0000 0.9346 0.2314
F ×2 at 0.0000 0.9481 0.5652
F ×2 at 0.0000 0.9605 0.9011
Volume 97.1 Å³ per formula unit, formation energy -1.942 eV/atom

Ni3OF5
Space group C2/m (No. 12), 36 atoms in the conventional cell
Cell: a = 6.456 Å, b = 6.601 Å, c = 9.142 Å, β = 90.16 °
Ni ×4 at 0.0190 0.0000 0.6670
Ni ×2 at 0.0000 0.0000 0.0000
Ni ×4 at 0.4958 0.0000 0.8282
Ni ×2 at 0.5000 0.0000 0.5000
O ×4 at 0.6900 0.0000 0.3343
F ×8 at 0.5049 0.6968 0.8336
F ×4 at 0.5000 0.6962 0.5000
F ×4 at 0.7083 0.0000 0.6666
F ×4 at 0.6944 0.0000 0.9984
Volume 97.4 Å³ per formula unit, formation energy -1.940 eV/atom

Ni3OF5
Space group C2/m (No. 12), 36 atoms in the conventional cell
Cell: a = 8.869 Å, b = 6.598 Å, c = 7.126 Å, β = 111.44 °
Ni ×4 at 0.8350 0.5000 0.3325
Ni ×4 at 0.8219 0.5000 0.8366
Ni ×2 at 0.5000 0.5000 0.5000
Ni ×2 at 0.0000 0.0000 0.0000
O ×4 at 0.4054 0.5000 0.2055
F ×8 at 0.8304 0.8030 0.8357
F ×4 at 0.0000 0.3030 0.5000
F ×4 at 0.7331 0.5000 0.5351
F ×4 at 0.0593 0.5000 0.8663
Volume 97.0 Å³ per formula unit, formation energy -1.933 eV/atom

NiZrO6F6
Space group P-1 (No. 2), 14 atoms in the conventional cell
Cell: a = 5.826 Å, b = 5.844 Å, c = 6.109 Å, α = 75.88 °, β = 69.41 °, γ = 75.54 °
Zr ×1 at 0.0000 0.0000 0.0000
Ni ×1 at 0.5000 0.5000 0.5000
O ×2 at 0.6924 0.1974 0.5349
O ×2 at 0.6192 0.5212 0.1765
O ×2 at 0.3087 0.3652 0.4006
F ×2 at 0.9844 0.2480 0.1856
F ×2 at 0.8521 0.2580 0.7746
F ×2 at 0.6593 0.9569 0.2162
Volume 185.7 Å³ per formula unit, formation energy -0.751 eV/atom

NiPbF6
Space group R-3 (No. 148), 24 atoms in the conventional cell
Cell: a = 5.065 Å, c = 14.103 Å
Ni ×3 at 0.6667 0.3333 0.3333
Pb ×3 at 0.3333 0.6667 0.1667
F ×18 at 0.3104 0.3265 0.0824
Volume 104.4 Å³ per formula unit, formation energy -2.061 eV/atom

NiPtF6
Space group R-3 (No. 148), 24 atoms in the conventional cell
Cell: a = 4.893 Å, c = 13.597 Å
Ni ×3 at 0.0000 0.0000 0.0000
Pt ×3 at 0.3333 0.6667 0.1667
F ×18 at 0.6493 0.6561 0.2489
Volume 94.0 Å³ per formula unit, formation energy -1.722 eV/atom